Relaxed crystal structures (computed, ±3 kJ/mol per atom)

### K2TcBr6
Space group Fm-3m (No. 225), 36 atoms in the conventional cell
Cell: a = 10.238 Å
K ×8 at 0.2500 0.2500 0.2500
Tc ×4 at 0.5000 0.0000 0.5000
Br ×24 at 0.2442 0.5000 0.5000
Volume 268.3 Å³ per formula unit, formation energy −1036 kJ/mol

### K2TeBr6
Space group P4/mnc (No. 128), 18 atoms in the conventional cell
Cell: a = 7.283 Å, c = 10.944 Å
K ×4 at 0.0000 0.5000 0.2500
Te ×2 at 0.5000 0.5000 0.5000
Br ×8 at 0.1892 0.3014 0.5000
Br ×4 at 0.0000 0.0000 0.2463
Volume 290.3 Å³ per formula unit, formation energy −963 kJ/mol

### K2TeBr6
Space group P2_1/c (No. 14), 18 atoms in the conventional cell
Cell: a = 7.317 Å, b = 7.658 Å, c = 12.678 Å, β = 124.65 °
K ×4 at 0.7269 0.9276 0.7487
Te ×2 at 0.0000 0.5000 0.0000
Br ×4 at 0.1760 0.4935 0.2528
Br ×4 at 0.3400 0.1981 0.5409
Br ×4 at 0.2311 0.7061 0.5344
Volume 292.2 Å³ per formula unit, formation energy −970 kJ/mol

### KTiBr3
Space group P6_3 (No. 173), 30 atoms in the conventional cell
Cell: a = 12.704 Å, c = 6.387 Å
K ×6 at 0.9999 0.6434 0.0227
Ti ×2 at 0.6667 0.3333 0.2708
Ti ×2 at 0.6667 0.3333 0.7707
Ti ×2 at 0.0000 0.0000 0.5182
Br ×6 at 0.8339 0.5039 0.5193
Br ×6 at 0.1667 0.6712 0.5223
Br ×6 at 0.0986 0.9045 0.2682
Volume 148.8 Å³ per formula unit, formation energy −769 kJ/mol

### KTlBr3
Space group Fm-3m (No. 225), 40 atoms in the conventional cell
Cell: a = 11.441 Å
K ×8 at 0.7500 0.2500 0.7500
Tl ×4 at 0.0000 0.0000 0.0000
Tl ×4 at 0.0000 0.0000 0.5000
Br ×24 at 0.7363 0.0000 0.0000
Volume 187.2 Å³ per formula unit, formation energy −532 kJ/mol

### KTlBr4
Space group Pnna (No. 52), 24 atoms in the conventional cell
Cell: a = 7.854 Å, b = 10.173 Å, c = 10.307 Å
K ×4 at 0.1771 0.2500 0.7500
Tl ×4 at 0.7500 0.5000 0.6778
Br ×8 at 0.3517 0.1962 0.0437
Br ×8 at 0.9916 0.0451 0.3228
Volume 205.9 Å³ per formula unit, formation energy −619 kJ/mol